Crystal structures (computed, machine-learned potential, ±0.03 eV per atom)

### MgSbNO2F6
Space group Pm (No. 6), 11 atoms in the conventional cell
Cell: a = 4.101 Å, b = 5.807 Å, c = 6.278 Å, β = 103.85 °
Mg ×1; neighbours 6 F at 1.96–2.14 Å
Sb ×1; neighbours 3 F at 1.91–2.05 Å
N ×1; neighbours 2 O at 1.11 Å
O ×1; neighbours 1 N at 1.11 Å
O ×1; neighbours 1 N at 1.11 Å
F ×2; neighbours 1 Mg at 1.96 Å
F ×2; neighbours 1 Sb at 2.05 Å, 1 Mg at 2.06 Å
F ×1; neighbours 2 Mg at 2.00–2.14 Å
F ×1; neighbours 1 Sb at 1.91 Å
Volume 145.2 Å³ per formula unit, formation energy -22.15 eV per formula unit

### MgSbNS2F6
Space group P1 (No. 1), 11 atoms in the conventional cell
Cell: a = 5.622 Å, b = 5.839 Å, c = 6.756 Å, α = 77.43 °, β = 80.41 °, γ = 62.43 °
Mg ×1; neighbours 5 F at 1.85–1.99 Å
Sb ×1; neighbours 5 F at 1.94–2.13 Å
S ×1; neighbours 1 N at 1.50 Å
S ×1; neighbours 1 N at 1.50 Å
N ×1; neighbours 2 S at 1.50 Å
F ×1; neighbours 1 Mg at 1.94 Å, 1 Sb at 2.09 Å
F ×1; neighbours 1 Sb at 1.94 Å
F ×1; neighbours 1 Mg at 1.95 Å, 1 Sb at 2.13 Å
F ×1; neighbours 1 Mg at 1.85 Å
F ×1; neighbours 1 Mg at 1.99 Å, 1 Sb at 2.10 Å
F ×1; neighbours 1 Mg at 1.98 Å, 1 Sb at 2.08 Å
Volume 191.3 Å³ per formula unit, formation energy -20.54 eV per formula unit

### NaMgF3
Space group Pnma (No. 62), 20 atoms in the conventional cell
Cell: a = 5.461 Å, b = 7.592 Å, c = 5.297 Å
Na ×4; neighbours 8 F at 2.26–2.68 Å
Mg ×4; neighbours 6 F at 1.97 Å
F ×8; neighbours 2 Mg at 1.97 Å, 3 Na at 2.29–2.68 Å
F ×4; neighbours 2 Mg at 1.97 Å, 2 Na at 2.26–2.35 Å
Volume 54.9 Å³ per formula unit, formation energy -17.81 eV per formula unit

### Na2MgPO4F
Space group Pbcn (No. 60), 72 atoms in the conventional cell
Cell: a = 5.174 Å, b = 13.637 Å, c = 11.606 Å
Na ×8; neighbours 2 F at 2.34–2.63 Å, 5 O at 2.34–2.92 Å
Na ×8; neighbours 5 O at 2.26–2.74 Å, 2 F at 2.33–2.41 Å
Mg ×8; neighbours 2 F at 1.97–2.06 Å, 4 O at 2.03–2.13 Å
P ×8; neighbours 4 O at 1.52–1.55 Å
O ×8; neighbours 1 P at 1.54 Å, 1 Mg at 2.04 Å, 3 Na at 2.40–2.74 Å
O ×8; neighbours 1 P at 1.52 Å, 4 Na at 2.26–2.92 Å
O ×8; neighbours 1 P at 1.55 Å, 1 Mg at 2.03 Å, 2 Na at 2.38 Å
O ×8; neighbours 1 P at 1.54 Å, 2 Mg at 2.04–2.13 Å, 1 Na at 2.37 Å
F ×4; neighbours 2 Mg at 2.06 Å, 4 Na at 2.33 Å
F ×4; neighbours 2 Mg at 1.97 Å, 4 Na at 2.41–2.63 Å
Volume 102.4 Å³ per formula unit, formation energy -26.17 eV per formula unit

### Na3MgTi2P2O10F
Space group Fmm2 (No. 42), 76 atoms in the conventional cell
Cell: a = 9.310 Å, b = 10.145 Å, c = 9.190 Å
Na ×8; neighbours 6 O at 2.35–2.53 Å, 1 F at 2.50 Å
Na ×4; neighbours 6 O at 2.37–2.91 Å, 1 F at 2.57 Å
Mg ×4; neighbours 6 O at 2.11–2.37 Å, 1 F at 2.28 Å
Ti ×8; neighbours 5 O at 1.76–2.14 Å, 1 F at 2.12 Å
P ×8; neighbours 4 O at 1.53–1.54 Å
O ×16; neighbours 1 P at 1.54 Å, 1 Ti at 2.14 Å, 1 Mg at 2.37 Å, 1 Na at 2.44 Å
O ×16; neighbours 1 P at 1.53 Å, 1 Ti at 2.10 Å, 2 Na at 2.35–2.37 Å
O ×8; neighbours 1 Ti at 1.76 Å, 1 Mg at 2.11 Å, 3 Na at 2.53–2.91 Å
F ×4; neighbours 2 Ti at 2.12 Å, 1 Mg at 2.28 Å, 3 Na at 2.50–2.57 Å
Volume 217.0 Å³ per formula unit, formation energy -53.05 eV per formula unit

### NaMgSO4F
Space group C2/c (No. 15), 32 atoms in the conventional cell
Cell: a = 6.607 Å, b = 8.534 Å, c = 7.003 Å, β = 114.20 °
Na ×4; neighbours 1 F at 2.14 Å, 6 O at 2.40–2.68 Å
Mg ×4; neighbours 2 F at 1.88 Å, 4 O at 2.10–2.12 Å
S ×4; neighbours 4 O at 1.47 Å
O ×8; neighbours 1 S at 1.48 Å, 1 Mg at 2.12 Å, 2 Na at 2.48–2.68 Å
O ×8; neighbours 1 S at 1.47 Å, 1 Mg at 2.10 Å, 1 Na at 2.40 Å
F ×4; neighbours 2 Mg at 1.88 Å, 1 Na at 2.14 Å
Volume 90.0 Å³ per formula unit, formation energy -20.05 eV per formula unit